# Average Ca voltages between lowest structures, 0 K (computed, ±0.15 V)

composition without Ca: V4O9, TiS2, TiS2
step: V4O9 to CaV4O9, TiS2 to CaTi8S16, CaTi8S16 to CaTi4S8
Ca per unit of it: 0 to 1, 0 to 0.12, 0.12 to 0.25
voltage against Ca metal (V): 3.33, 2.16, 2.09